Relaxed crystal structures (calculated, from a machine-learned potential, ±0.03 eV per atom)

Sr3Mn2O12
Space group P1 (No. 1), 68 atoms in the conventional cell
Cell: a = 10.145 Å, b = 10.565 Å, c = 11.172 Å, α = 108.82 °, β = 108.20 °, γ = 103.52 °
Sr: neighbours 8 to 11 O at 2.39–3.37 Å
Mn: neighbours 4 to 6 O at 1.59–2.46 Å
O: neighbours 0 to 1 Mn at 1.59–2.46 Å, 0 to 4 Sr at 2.39–3.37 Å, 0 to 2 O at 1.20–1.48 Å
Volume 249.9 Å³ per formula unit, formation energy -28.20 eV per formula unit

Li9Co5Mn2O16
Space group P-1 (No. 2), 32 atoms in the conventional cell
Cell: a = 2.835 Å, b = 4.957 Å, c = 19.341 Å, α = 92.68 °, β = 93.30 °, γ = 105.20 °
Li ×2 at 0.9581 0.1780 0.6922; neighbours 6 O at 2.01–2.19 Å
Li ×2 at 0.5812 0.3054 0.8162; neighbours 6 O at 1.96–2.18 Å
Li ×2 at 0.1958 0.4213 0.9429; neighbours 6 O at 2.00–2.23 Å
Li ×2 at 0.6814 0.9316 0.4375; neighbours 6 O at 1.99–2.20 Å
Li ×1 at 0.5000 0.0000 0.0000; neighbours 6 O at 1.99–2.10 Å
Mn ×2 at 0.6381 0.6225 0.6266; neighbours 6 O at 1.89–2.12 Å
Co ×2 at 0.2770 0.7472 0.7523; neighbours 6 O at 1.88–1.95 Å
Co ×2 at 0.8808 0.8622 0.8786; neighbours 6 O at 1.77–1.97 Å
Co ×1 at 0.0000 0.5000 0.5000; neighbours 6 O at 1.92 Å
O ×2 at 0.3281 0.8916 0.6604; neighbours 2 Mn at 1.89–2.11 Å, 1 Co at 1.95 Å, 3 Li at 2.01–2.12 Å
O ×2 at 0.9016 0.9896 0.7837; neighbours 3 Co at 1.90–1.97 Å, 3 Li at 2.03–2.18 Å
O ×2 at 0.5031 0.1103 0.9022; neighbours 2 Co at 1.88 Å, 4 Li at 1.96–2.23 Å
O ×2 at 0.1575 0.2853 0.0394; neighbours 1 Co at 1.77 Å, 5 Li at 2.00–2.10 Å
O ×2 at 0.7477 0.3821 0.1576; neighbours 3 Co at 1.88–1.94 Å, 3 Li at 2.07–2.21 Å
O ×2 at 0.3554 0.5062 0.2795; neighbours 2 Co at 1.93–1.95 Å, 1 Mn at 1.95 Å, 3 Li at 2.06–2.18 Å
O ×2 at 0.0531 0.6457 0.4094; neighbours 2 Mn at 1.90–2.12 Å, 1 Co at 1.92 Å, 3 Li at 1.99–2.19 Å
O ×2 at 0.6294 0.7485 0.5316; neighbours 2 Co at 1.92 Å, 1 Mn at 1.97 Å, 3 Li at 2.07–2.20 Å
Volume 261.3 Å³ per formula unit, formation energy -58.46 eV per formula unit